Crystal structures (computed, ±0.03 eV/atom)

SmO
Space group Fm-3m (No. 225), 8 atoms in the conventional cell
Cell: a = 4.923 Å
Sm ×4 at 0.0000 0.0000 0.0000; neighbours 6 O at 2.46 Å
O ×4 at 0.5000 0.0000 0.0000; neighbours 6 Sm at 2.46 Å
Volume 29.8 Å³ per formula unit, formation energy -3.139 eV/atom
Same arrangement of atoms: NaN, InTe, TlBr, KN

Sm2AsSe
Space group P4/mmm (No. 123), 4 atoms in the conventional cell
Cell: a = 4.165 Å, c = 5.891 Å
Sm ×1 at 0.5000 0.5000 0.5000; neighbours 4 Se at 2.95 Å, 2 As at 2.95 Å
Sm ×1 at 0.0000 0.0000 0.0000; neighbours 4 As at 2.95 Å, 2 Se at 2.95 Å
As ×1 at 0.5000 0.5000 0.0000; neighbours 6 Sm at 2.95 Å
Se ×1 at 0.0000 0.0000 0.5000; neighbours 6 Sm at 2.95 Å
Volume 102.2 Å³ per formula unit, formation energy -1.993 eV/atom
Same arrangement of atoms: AgCaO2, CaEuS2, AgErS2, Ba2SbI

CaZnEuSbO6
Space group F-43m (No. 216), 40 atoms in the conventional cell
Cell: a = 7.837 Å
Ca ×4 at 0.7500 0.2500 0.2500; neighbours 12 O at 2.77 Å
Eu ×4 at 0.2500 0.2500 0.2500; neighbours 12 O at 2.77 Å
Zn ×4 at 0.0000 0.0000 0.0000; neighbours 6 O at 1.99 Å
Sb ×4 at 0.0000 0.0000 0.5000; neighbours 6 O at 1.93 Å
O ×24 at 0.7458 0.0000 0.0000; neighbours 1 Sb at 1.93 Å, 1 Zn at 1.99 Å, 2 Ca at 2.77 Å, 2 Eu at 2.77 Å
Volume 120.3 Å³ per formula unit, formation energy -2.365 eV/atom
Same arrangement of atoms: BaCaCuBiO6, SrCeCrSnO6, BaPrEuNbO6, NaSrSnNbO6

NiP4O11
Space group P2_1/c (No. 14), 64 atoms in the conventional cell
Cell: a = 9.331 Å, b = 7.981 Å, c = 13.123 Å, β = 123.78 °
Ni ×4 at 0.2473 0.4848 0.2797; neighbours 6 O at 1.99–2.10 Å
P ×4 at 0.6693 0.5003 0.9275; neighbours 4 O at 1.45–1.58 Å
P ×4 at 0.3140 0.8880 0.2543; neighbours 4 O at 1.46–1.58 Å
P ×4 at 0.8633 0.6131 0.1751; neighbours 4 O at 1.46–1.63 Å
P ×4 at 0.3282 0.6256 0.5419; neighbours 4 O at 1.46–1.63 Å
O ×4 at 0.2255 0.5405 0.4230; neighbours 1 P at 1.47 Å, 1 Ni at 2.05 Å
O ×4 at 0.4664 0.0149 0.3365; neighbours 2 P at 1.58 Å
O ×4 at 0.2724 0.6789 0.0195; neighbours 2 P at 1.55–1.62 Å
O ×4 at 0.4835 0.3818 0.3792; neighbours 1 P at 1.46 Å, 1 Ni at 2.01 Å
O ×4 at 0.8314 0.4453 0.2308; neighbours 2 P at 1.54–1.63 Å
O ×4 at 0.2480 0.9323 0.1194; neighbours 2 P at 1.56–1.63 Å
O ×4 at 0.0108 0.9187 0.6660; neighbours 1 P at 1.47 Å, 1 Ni at 2.01 Å
O ×4 at 0.6904 0.8953 0.5359; neighbours 2 P at 1.56–1.63 Å
O ×4 at 0.1493 0.2426 0.7623; neighbours 1 P at 1.46 Å, 1 Ni at 1.99 Å
O ×4 at 0.3663 0.7867 0.7891; neighbours 1 P at 1.46 Å, 1 Ni at 2.10 Å
O ×4 at 0.2463 0.0735 0.6273; neighbours 1 P at 1.45 Å, 1 Ni at 2.05 Å
Volume 203.1 Å³ per formula unit, formation energy -2.255 eV/atom